Relaxed crystal structures (computed, ±0.05 eV/atom)

NaH2PO4
Space group P2_1/c (No. 14), 64 atoms in the conventional cell
Cell: a = 6.117 Å, b = 12.232 Å, c = 9.617 Å, β = 92.16 °
Na ×4 at 0.0624 0.1257 0.9267; neighbours 6 O at 2.27–2.63 Å
Na ×4 at 0.2589 0.0614 0.5281; neighbours 6 O at 2.30–2.61 Å
P ×4 at 0.5981 0.9959 0.8116; neighbours 4 O at 1.47–1.61 Å
P ×4 at 0.5432 0.3205 0.5095; neighbours 4 O at 1.48–1.61 Å
H ×4 at 0.9887 0.4213 0.7837; neighbours 1 O at 0.97 Å
H ×4 at 0.8660 0.3480 0.8879; neighbours 1 O at 0.97 Å
H ×4 at 0.9213 0.2018 0.6424; neighbours 1 O at 0.97 Å
H ×4 at 0.1652 0.2241 0.6618; neighbours 1 O at 0.97 Å
O ×4 at 0.4800 0.0985 0.8828; neighbours 2 P at 1.61 Å, 1 Na at 2.63 Å
O ×4 at 0.5641 0.4004 0.6414; neighbours 2 P at 1.60 Å
O ×4 at 0.4312 0.5092 0.8400; neighbours 1 P at 1.47 Å, 2 Na at 2.30–2.33 Å
O ×4 at 0.1803 0.4791 0.6224; neighbours 1 P at 1.49 Å, 2 Na at 2.36 Å
O ×4 at 0.3477 0.2499 0.5203; neighbours 1 P at 1.48 Å, 2 Na at 2.37–2.46 Å
O ×4 at 0.7632 0.2726 0.4929; neighbours 1 P at 1.48 Å, 1 Na at 2.32 Å
O ×4 at 0.9449 0.4161 0.8789; neighbours 2 H at 0.97 Å, 2 Na at 2.37 Å
O ×4 at 0.0477 0.1824 0.7012; neighbours 2 H at 0.97 Å, 2 Na at 2.27–2.61 Å
Volume 89.9 Å³ per formula unit, formation energy -1.998 eV/atom

NaH4PO5
Space group Pna2_1 (No. 33), 44 atoms in the conventional cell
Cell: a = 7.566 Å, b = 7.807 Å, c = 7.317 Å
Na ×4 at 0.0015 0.9854 0.9809; neighbours 6 O at 2.33–2.53 Å
P ×4 at 0.8741 0.3769 0.7460; neighbours 4 O at 1.49–1.58 Å
H ×4 at 0.6921 0.2336 0.2102; neighbours 1 O at 0.97 Å
H ×4 at 0.2859 0.8374 0.3480; neighbours 1 O at 1.00 Å
H ×4 at 0.7771 0.4096 0.2239; neighbours 1 O at 0.97 Å
H ×4 at 0.4466 0.1130 0.4621; neighbours 1 O at 1.00 Å
O ×4 at 0.2812 0.5060 0.2334; neighbours 1 P at 1.49 Å, 2 Na at 2.45–2.49 Å
O ×4 at 0.0788 0.7040 0.0539; neighbours 1 H at 1.00 Å, 1 P at 1.58 Å, 1 Na at 2.33 Å
O ×4 at 0.6627 0.3547 0.2133; neighbours 2 H at 0.97 Å, 2 Na at 2.44–2.53 Å
O ×4 at 0.3342 0.2868 0.8640; neighbours 1 H at 1.00 Å, 1 P at 1.57 Å, 1 Na at 2.34 Å
O ×4 at 0.5410 0.0452 0.8246; neighbours 1 P at 1.51 Å
Volume 108.0 Å³ per formula unit, formation energy -1.779 eV/atom

---

Relaxed crystal structure (±0.05 eV per atom)

### Na3H4P2O7
Space group P-1 (No. 2), 32 atoms in the conventional cell
Cell: a = 5.977 Å, b = 6.133 Å, c = 11.327 Å, α = 99.09 °, β = 95.95 °, γ = 117.71 °
Na ×2 at 0.9233 0.8249 0.1201; neighbours 5 O at 2.25–2.43 Å
Na ×2 at 0.7274 0.6937 0.4180; neighbours 6 O at 2.35–2.68 Å
Na ×2 at 0.3311 0.4889 0.1443; neighbours 5 O at 2.29–2.60 Å
P ×2 at 0.6570 0.1651 0.0703; neighbours 2 O at 1.52 Å, 2 P at 2.19–2.23 Å
P ×2 at 0.5925 0.0750 0.2480; neighbours 3 O at 1.52 Å, 1 P at 2.19 Å
H ×2 at 0.2217 0.8039 0.5141; neighbours 1 O at 0.97 Å
H ×2 at 0.2386 0.8919 0.3895; neighbours 1 O at 0.97 Å
H ×2 at 0.2545 0.2333 0.3256; neighbours 1 O at 0.98 Å
H ×2 at 0.0943 0.3715 0.3536; neighbours 1 O at 0.98 Å
O ×2 at 0.6287 0.3936 0.0568; neighbours 1 P at 1.52 Å, 3 Na at 2.33–2.50 Å
O ×2 at 0.6685 0.8709 0.2509; neighbours 1 P at 1.52 Å, 3 Na at 2.29–2.40 Å
O ×2 at 0.9145 0.1817 0.0565; neighbours 1 P at 1.52 Å, 3 Na at 2.30–2.43 Å
O ×2 at 0.3056 0.9762 0.2461; neighbours 1 P at 1.53 Å, 1 Na at 2.25 Å
O ×2 at 0.7657 0.3206 0.3433; neighbours 1 P at 1.52 Å, 1 Na at 2.43 Å
O ×2 at 0.1806 0.9034 0.4662; neighbours 2 H at 0.97 Å, 2 Na at 2.35–2.39 Å
O ×2 at 0.2702 0.3978 0.3586; neighbours 2 H at 0.98 Å, 3 Na at 2.42–2.68 Å
Volume 177.7 Å³ per formula unit, formation energy −29.71 eV per formula unit